# Sr2LaI7 polymorphs (calculated, machine-learned potential, ±7 meV/atom)

1) P2_1/c, 390.7 Å³ per formula unit, relative energy 0 meV/atom
   Sr: 8 I at 3.28–3.77 Å
   La: 8 I at 3.17–4.08 Å
   I: 1 to 2 La at 3.17–4.08 Å, 2 to 3 Sr at 3.28–3.77 Å
2) P2_1, 435.2 Å³ per formula unit, relative energy 57 meV/atom
   Sr: 6 to 7 I at 3.17–3.55 Å
   La: 6 I at 3.09–3.24 Å
   I: 0 to 1 La at 3.09–3.24 Å, 1 to 3 Sr at 3.17–3.55 Å

* * *

# Lowest-energy products of mixtures of solids, 0 K

LaI3 + Hg2I2: no products of lower energy found
ZrF4 + BF3: no products of lower energy found
3 WCl4 + 4 Cr ⟶ 3 W + 4 CrCl3   -194 ± 9 kcal/mol
PdI2 + 2 Li ⟶ Pd + 2 LiI   -112 ± 2 kcal/mol
TcF4 + Rh: no products of lower energy found
FeCl3 + WCl6: no products of lower energy found
PbF2 + YbF3: no products of lower energy found
2 RuF3 + 3 Sr ⟶ 2 Ru + 3 SrF2   -579 ± 5 kcal/mol

* * *

# Crystal structures (±5 kJ/mol per atom)

### Cu2La2I
Space group P-6m2 (No. 187), 5 atoms in the conventional cell
Cell: a = 4.241 Å, c = 8.584 Å
La ×2 at 0.0000 0.0000 0.2173; neighbours 6 Cu at 3.08 Å, 3 I at 3.45 Å
Cu ×1 at 0.3333 0.6667 0.0000; neighbours 3 Cu at 2.45 Å, 6 La at 3.08 Å
Cu ×1 at 0.6667 0.3333 0.0000; neighbours 3 Cu at 2.45 Å, 6 La at 3.08 Å
I ×1 at 0.6667 0.3333 0.5000; neighbours 6 La at 3.45 Å
Volume 133.7 Å³ per formula unit, formation energy -303 kJ/mol

### Yb5Ir19P12
Space group P-62m (No. 189), 36 atoms in the conventional cell
Cell: a = 12.559 Å, c = 3.919 Å
Yb ×2 at 0.3333 0.6667 0.0000; neighbours 6 P at 2.91 Å, 12 Ir at 3.09–3.66 Å, 2 Yb at 3.92 Å
Yb ×3 at 0.1830 0.1830 0.5000; neighbours 6 P at 2.93–3.00 Å, 10 Ir at 3.02–3.37 Å, 4 Yb at 3.92–3.98 Å
P ×3 at 0.8207 0.8207 0.0000; neighbours 5 Ir at 2.25–2.39 Å, 4 Yb at 3.00 Å
P ×6 at 0.3115 0.8264 0.5000; neighbours 7 Ir at 2.25–2.83 Å, 2 Yb at 2.91 Å
P ×3 at 0.3566 0.3566 0.0000; neighbours 7 Ir at 2.29–2.57 Å, 2 Yb at 2.93 Å
Ir ×6 at 0.1969 0.8192 0.0000; neighbours 4 P at 2.35–2.41 Å, 5 Ir at 2.78–2.94 Å, 3 Yb at 3.14 Å
Ir ×3 at 0.7118 0.7118 0.5000; neighbours 4 P at 2.34–2.39 Å, 6 Ir at 2.78–2.93 Å, 2 Yb at 3.17 Å
Ir ×6 at 0.1304 0.6386 0.5000; neighbours 4 P at 2.25–2.57 Å, 5 Ir at 2.79–2.84 Å, 3 Yb at 3.09–3.37 Å
Ir ×3 at 0.5388 0.5388 0.0000; neighbours 5 P at 2.29–2.83 Å, 8 Ir at 2.80–2.94 Å, 2 Yb at 3.66 Å
Ir ×1 at 0.0000 0.0000 0.0000; neighbours 3 P at 2.25 Å, 6 Yb at 3.02 Å
Volume 535.3 Å³ per formula unit, formation energy -2517 kJ/mol

### NaErPO4F
Space group C2/m (No. 12), 32 atoms in the conventional cell
Cell: a = 8.865 Å, b = 6.895 Å, c = 6.415 Å, β = 106.05 °
Na ×4 at 0.0000 0.2953 0.5000; neighbours 2 F at 2.41 Å, 6 O at 2.48–3.00 Å
Er ×4 at 0.7824 0.5000 0.8813; neighbours 2 F at 2.25 Å, 6 O at 2.26–2.43 Å
P ×4 at 0.3462 0.5000 0.7239; neighbours 4 O at 1.52–1.54 Å
O ×8 at 0.3062 0.3240 0.8468; neighbours 1 P at 1.54 Å, 2 Er at 2.26–2.43 Å, 1 Na at 3.00 Å
O ×4 at 0.5185 0.5000 0.7261; neighbours 1 P at 1.52 Å, 1 Er at 2.27 Å, 2 Na at 2.48 Å
O ×4 at 0.2412 0.5000 0.4909; neighbours 1 P at 1.53 Å, 1 Er at 2.34 Å, 2 Na at 2.58 Å
F ×4 at 0.0193 0.5000 0.8104; neighbours 2 Er at 2.25 Å, 2 Na at 2.41 Å
Volume 94.2 Å³ per formula unit, formation energy -2549 kJ/mol

### Cs2AgGaBr6
Space group Fm-3m (No. 225), 40 atoms in the conventional cell
Cell: a = 10.682 Å
Cs ×8 at 0.2500 0.2500 0.7500; neighbours 12 Br at 3.78 Å
Ga ×4 at 0.0000 0.5000 0.5000; neighbours 6 Br at 2.53 Å
Ag ×4 at 0.0000 0.0000 0.5000; neighbours 6 Br at 2.81 Å
Br ×24 at 0.7369 0.0000 0.5000; neighbours 1 Ga at 2.53 Å, 1 Ag at 2.81 Å, 4 Cs at 3.78 Å
Volume 304.7 Å³ per formula unit, formation energy -1283 kJ/mol

### LiMnH12PO10
Space group Pmn2_1 (No. 31), 50 atoms in the conventional cell
Cell: a = 6.673 Å, b = 6.240 Å, c = 11.055 Å
Li ×2 at 0.5000 0.5361 0.0685; neighbours 4 O at 2.09–2.18 Å
Mn ×2 at 0.5000 0.3898 0.3591; neighbours 6 O at 2.11–2.24 Å
P ×2 at 0.5000 0.9928 0.7247; neighbours 4 O at 1.52–1.55 Å
H ×2 at 0.5000 0.7376 0.5195; neighbours 1 O at 0.99 Å
H ×2 at 0.5000 0.8365 0.3875; neighbours 1 O at 0.97 Å
H ×4 at 0.6189 0.0072 0.2423; neighbours 1 O at 1.00 Å
H ×4 at 0.7207 0.2124 0.5466; neighbours 1 O at 0.99 Å
H ×4 at 0.6566 0.8135 0.9256; neighbours 1 O at 1.01 Å
H ×4 at 0.6833 0.6138 0.6930; neighbours 1 O at 1.00 Å
H ×4 at 0.7394 0.3688 0.7152; neighbours 1 O at 0.99 Å
O ×2 at 0.5000 0.9660 0.8616; neighbours 1 P at 1.52 Å
O ×2 at 0.5000 0.7690 0.6641; neighbours 1 P at 1.55 Å
O ×2 at 0.5000 0.0646 0.2860; neighbours 2 H at 1.00 Å, 1 Mn at 2.18 Å
O ×2 at 0.5000 0.7021 0.4321; neighbours 2 H at 0.97–0.99 Å, 1 Mn at 2.11 Å
O ×4 at 0.6886 0.1144 0.6833; neighbours 1 P at 1.54 Å
O ×4 at 0.7025 0.4855 0.2096; neighbours 2 H at 0.99 Å, 1 Li at 2.09 Å, 1 Mn at 2.22 Å
O ×4 at 0.7627 0.2930 0.4733; neighbours 2 H at 0.99 Å, 1 Li at 2.18 Å, 1 Mn at 2.24 Å
Volume 230.2 Å³ per formula unit, formation energy -3598 kJ/mol

### CuS
Space group Cmcm (No. 63), 24 atoms in the conventional cell
Cell: a = 3.780 Å, b = 6.555 Å, c = 16.282 Å
Cu ×8 at 0.5000 0.3327 0.6067; neighbours 4 S at 2.29–2.33 Å
Cu ×4 at 0.5000 0.3311 0.2500; neighbours 3 S at 2.18 Å
S ×8 at 0.0000 0.4997 0.5637; neighbours 1 S at 2.07 Å, 3 Cu at 2.29 Å
S ×4 at 0.5000 0.3355 0.7500; neighbours 5 Cu at 2.18–2.33 Å
Volume 33.6 Å³ per formula unit, formation energy -54 kJ/mol

### Fe2B2O5
Space group P-1 (No. 2), 18 atoms in the conventional cell
Cell: a = 3.225 Å, b = 6.130 Å, c = 9.330 Å, α = 104.32 °, β = 90.39 °, γ = 91.72 °
Fe ×2 at 0.7630 0.6355 0.8991; neighbours 6 O at 2.01–2.19 Å
Fe ×2 at 0.2646 0.7911 0.6387; neighbours 6 O at 2.02–2.34 Å
B ×2 at 0.6659 0.1248 0.8308; neighbours 3 O at 1.35–1.42 Å
B ×2 at 0.3048 0.3207 0.6456; neighbours 3 O at 1.34–1.41 Å
O ×2 at 0.2153 0.0881 0.1800; neighbours 1 B at 1.35 Å, 3 Fe at 2.01–2.34 Å
O ×2 at 0.7398 0.3095 0.9439; neighbours 1 B at 1.36 Å, 3 Fe at 2.13–2.17 Å
O ×2 at 0.7403 0.4734 0.2598; neighbours 1 B at 1.36 Å, 3 Fe at 2.07–2.19 Å
O ×2 at 0.2333 0.2738 0.4989; neighbours 1 B at 1.34 Å, 2 Fe at 2.02–2.06 Å
O ×2 at 0.5586 0.8584 0.2974; neighbours 2 B at 1.41 Å, 1 Fe at 2.14 Å
Volume 89.3 Å³ per formula unit, formation energy -1879 kJ/mol

### Ti2Ga3
Space group P4/m (No. 83), 10 atoms in the conventional cell
Cell: a = 6.264 Å, c = 3.977 Å
Ti ×4 at 0.6964 0.8729 0.5000; neighbours 9 Ga at 2.64–2.86 Å, 7 Ti at 2.92–3.98 Å
Ga ×4 at 0.3964 0.8167 0.0000; neighbours 6 Ga at 2.64–2.95 Å, 6 Ti at 2.71–2.84 Å
Ga ×1 at 0.5000 0.5000 0.5000; neighbours 4 Ti at 2.64 Å, 8 Ga at 2.88 Å
Ga ×1 at 0.0000 0.0000 0.0000; neighbours 4 Ga at 2.74 Å, 8 Ti at 2.86 Å
Volume 78.0 Å³ per formula unit, formation energy -246 kJ/mol

* * *

# Bond lengths by coordination number

bond,neighbours,"average length, median (Å)","average length, middle 80% (Å)",crystals,example
La–I,8,3.32,3.29–3.34,22,Sr9La5I33
Ce–I,8,3.30,3.27–3.31,5,SrCeI4
Nd–I,8,3.40,3.29–3.48,5,CeNdI4
Sm–I,8,3.42,3.37–3.43,6,LaSmI4

* * *

# Lowest-energy products of mixtures of solids, 0 K

LaI3 + 3 K = La + 3 KI
Formation energies (eV): LaI3 -6.978; K 0.000; La 0.000; KI -3.407.
ΔE = 1×(0.000) + 3×(-3.407) − 1×(-6.978) − 3×(0.000) ≈ -3.24 ± 0.14 eV

4 AsI3 + 3 Th = 4 As + 3 ThI4
Formation energies (eV): AsI3 -0.74; Th 0.00; As 0.00; ThI4 -6.94.
ΔE = 4×(0.00) + 3×(-6.94) − 4×(-0.74) − 3×(0.00) = -17.86 ± 0.4 eV

AsI3 + In = As + InI3
Formation energies (eV): AsI3 -0.74; In 0.00; As 0.00; InI3 -2.32.
ΔE = 1×(0.00) + 1×(-2.32) − 1×(-0.74) − 1×(0.00) = -1.58 ± 0.1 eV

PF5 + Ir: no products of lower energy found

Rb2O + 2 HfO2 = Rb2Hf2O5
Formation energies (eV): Rb2O -3.36; HfO2 -11.63; Rb2Hf2O5 -27.14.
ΔE = 1×(-27.14) − 1×(-3.36) − 2×(-11.63) = -0.52 ± 0.15 eV

ReSe2 + MnSe: no products of lower energy found

* * *

LaI3 + Ta: no products of lower energy found
12 SmBr3 + 5 Ti ⟶ 2 Sm6Br13 + 5 TiBr2   −99 ± 18 kcal/mol
Hg2F2 + 2 CoF3 ⟶ 2 CoF2 + 2 HgF2   −42 ± 2 kcal/mol